# Ternary fluorides from MgF2 and fluorides of the alkali metals (calculated, ±0.8 kcal/mol)

element,reaction,reaction energy per formula unit formed (kcal/mol),change in volume (%)
Na,NaF + MgF2 -> NaMgF3,-3,-2.2
K,KF + MgF2 -> KMgF3,-12,-10.2
Rb,RbF + MgF2 -> RbMgF3,-11,-13.3
Cs,CsF + MgF2 -> CsMgF3,-2,-14.9


# Ternary fluorides from MnF2 and fluorides of the alkali metals (±0.04 eV)

element,reaction,reaction energy per formula unit formed (eV)
Li,LiF + MnF2 ⟶ LiMnF3,0.11
Na,NaF + MnF2 ⟶ NaMnF3,-0.09
K,KF + MnF2 ⟶ KMnF3,-0.44
Rb,RbF + MnF2 ⟶ RbMnF3,-0.59
Cs,CsF + MnF2 ⟶ CsMnF3,-0.53


# Ternary fluorides from NbF5 and fluorides of the alkali metals (±1.3 kcal/mol)

| element | reaction | energy per formula unit of product (kcal/mol) | change in volume (%) |
| --- | --- | --- | --- |
| Li | LiF + NbF5 -> LiNbF6 | -15 | 5.5 |
| K | KF + NbF5 -> KNbF6 | -30 | 8.8 |
| Cs | CsF + NbF5 -> CsNbF6 | -38 | 2.6 |


# Ternary fluorides from NiF2 and fluorides of the alkali metals (±0.04 eV)

| element | reaction | energy per formula unit of product (eV) |
| --- | --- | --- |
| Li | LiF + NiF2 ⟶ LiNiF3 | 0.11 |
| Na | NaF + NiF2 ⟶ NaNiF3 | −0.18 |
| K | KF + NiF2 ⟶ KNiF3 | −0.54 |
| Rb | RbF + NiF2 ⟶ RbNiF3 | −0.53 |
| Cs | CsF + NiF2 ⟶ CsNiF3 | −0.47 |


# Ternary bromides from PbBr2 and bromides of the alkali metals (±0.06 eV)

element,reaction,energy per formula unit of product (eV),change in volume (%)
K,KBr + 2 PbBr2 -> KPb2Br5,-0.12,-0.7
Rb,RbBr + 2 PbBr2 -> RbPb2Br5,-0.24,-2.7
Cs,CsBr + 2 PbBr2 -> CsPb2Br5,-0.31,3.6


# Ternary selenides from Sb2Se3 and selenides of the alkali metals (±12 kJ/mol)

| element | reaction | energy per formula unit of product (kJ/mol) |
| --- | --- | --- |
| Li | Li2Se + Sb2Se3 ⟶ 2 LiSbSe2 | 0 |
| Na | Na2Se + Sb2Se3 ⟶ 2 NaSbSe2 | -26 |
| K | K2Se + Sb2Se3 ⟶ 2 KSbSe2 | -50 |
| Rb | Rb2Se + Sb2Se3 ⟶ 2 RbSbSe2 | -56 |
| Cs | Cs2Se + Sb2Se3 ⟶ 2 CsSbSe2 | -63 |